Crystal structures (calculated, machine-learned potential, ±1.2 kcal/mol per atom)

KCd4Ga5S12
Space group P1 (No. 1), 22 atoms in the conventional cell
Cell: a = 8.416 Å, b = 8.457 Å, c = 8.748 Å, α = 108.53 °, β = 106.51 °, γ = 108.18 °
K ×1; neighbours 12 S at 3.30–4.01 Å
Cd ×1; neighbours 4 S at 2.46–2.57 Å
Cd ×1; neighbours 4 S at 2.50–2.55 Å
Cd ×1; neighbours 4 S at 2.48–2.55 Å
Cd ×1; neighbours 4 S at 2.46–2.55 Å
Ga ×1; neighbours 4 S at 2.23–2.35 Å
Ga ×1; neighbours 4 S at 2.27–2.29 Å
Ga ×1; neighbours 4 S at 2.27–2.30 Å
Ga ×1; neighbours 4 S at 2.23–2.35 Å
Ga ×1; neighbours 4 S at 2.23–2.33 Å
S ×1; neighbours 1 Ga at 2.23 Å, 2 Cd at 2.50 Å, 1 K at 3.86 Å
S ×1; neighbours 1 Ga at 2.23 Å, 2 Cd at 2.50 Å, 1 K at 3.87 Å
S ×1; neighbours 3 Cd at 2.46–2.48 Å, 1 K at 3.30 Å
S ×1; neighbours 1 Ga at 2.23 Å, 2 Cd at 2.50–2.52 Å, 1 K at 3.38 Å
S ×1; neighbours 2 Ga at 2.27 Å, 1 Cd at 2.53 Å, 1 K at 3.59 Å
S ×1; neighbours 2 Ga at 2.28–2.30 Å, 1 Cd at 2.54 Å, 1 K at 3.58 Å
S ×1; neighbours 3 Ga at 2.33–2.35 Å, 1 K at 3.93 Å
S ×1; neighbours 2 Ga at 2.28 Å, 1 Cd at 2.56 Å, 1 K at 4.01 Å
S ×1; neighbours 2 Ga at 2.29 Å, 1 Cd at 2.57 Å, 1 K at 3.57 Å
S ×1; neighbours 2 Ga at 2.27–2.29 Å, 1 Cd at 2.55 Å, 1 K at 3.65 Å
S ×1; neighbours 2 Ga at 2.29 Å, 1 Cd at 2.55 Å, 1 K at 3.59 Å
S ×1; neighbours 2 Ga at 2.29 Å, 1 Cd at 2.55 Å, 1 K at 3.67 Å
Volume 507.6 Å³ per formula unit, formation energy -472 kcal/mol

Mg14CdGa
Space group Amm2 (No. 38), 32 atoms in the conventional cell
Cell: a = 10.180 Å, b = 6.363 Å, c = 10.839 Å
Mg ×2; neighbours 12 Mg at 3.12–3.21 Å
Mg ×2; neighbours 12 Mg at 3.13–3.20 Å
Mg ×4; neighbours 8 Mg at 3.08–3.19 Å, 2 Ga at 3.09–3.20 Å, 2 Cd at 3.10–3.19 Å
Mg ×4; neighbours 12 Mg at 3.12–3.21 Å
Mg ×8; neighbours 1 Ga at 3.05 Å, 1 Cd at 3.06 Å, 10 Mg at 3.08–3.21 Å
Mg ×4; neighbours 1 Cd at 3.11 Å, 11 Mg at 3.11–3.18 Å
Mg ×4; neighbours 1 Ga at 3.08 Å, 11 Mg at 3.10–3.18 Å
Cd ×2; neighbours 10 Mg at 3.06–3.19 Å, 2 Ga at 3.18 Å
Ga ×2; neighbours 10 Mg at 3.05–3.20 Å, 2 Cd at 3.18 Å
Volume 351.0 Å³ per formula unit, formation energy -7 kcal/mol

CdMnGa4Se8
Space group P-4 (No. 81), 14 atoms in the conventional cell
Cell: a = 5.691 Å, c = 10.754 Å
Mn ×1; neighbours 4 Se at 2.56 Å
Cd ×1; neighbours 4 Se at 2.62 Å
Ga ×1; neighbours 4 Se at 2.41 Å
Ga ×1; neighbours 4 Se at 2.41 Å
Ga ×2; neighbours 4 Se at 2.41 Å
Se ×4; neighbours 2 Ga at 2.41 Å, 1 Mn at 2.56 Å
Se ×4; neighbours 2 Ga at 2.41 Å, 1 Cd at 2.62 Å
Volume 348.3 Å³ per formula unit, formation energy -259 kcal/mol
Same arrangement of atoms: ZnMnGa4Se8